# Mixtures of solids and their lowest-energy products at 0 K (calculated, machine-learned potential)

Er2Te3 + Hg: no products of lower energy found

Pr2Te3 + BeTe: no products of lower energy found

TbBr3 + TlBr3: no products of lower energy found


Er2Te3 + 3 Sr ⟶ 2 Er + 3 SrTe
Formation energies (kJ/mol): Er2Te3 -796; Sr 0; Er 0; SrTe -390.
ΔE = 2×(0) + 3×(-390) − 1×(-796) − 3×(0) = -374 ± 30 kJ/mol

In2Te3 + 2 Y ⟶ 2 In + Y2Te3
Formation energies (kJ/mol): In2Te3 -190; Y 0; In 0; Y2Te3 -812.
ΔE = 2×(0) + 1×(-812) − 1×(-190) − 2×(0) = -622 ± 30 kJ/mol

2 PCl3 + 3 Ir ⟶ 2 IrCl3 + IrP2
Formation energies (kJ/mol): PCl3 -319.3; Ir 0.0; IrCl3 -256.9; IrP2 -219.6.
ΔE = 2×(-256.9) + 1×(-219.6) − 2×(-319.3) − 3×(0.0) ≈ -95 ± 20 kJ/mol

PbSe + Rh2Se3: no products of lower energy found

PbF2 + SnF2 ⟶ PbSnF4
Formation energies (kJ/mol): PbF2 -672; SnF2 -682; PbSnF4 -1361.
ΔE = 1×(-1361) − 1×(-672) − 1×(-682) = -7 ± 4 kJ/mol

NbI5 + HoI3: no products of lower energy found

Hf3N4 + Be3N2: no products of lower energy found

WCl4 + 4 K ⟶ W + 4 KCl
Formation energies (kJ/mol): WCl4 -467; K 0; W 0; KCl -437.
ΔE = 1×(0) + 4×(-437) − 1×(-467) − 4×(0) = -1281 ± 17 kJ/mol


# ErCuTe2 polymorphs (±3 kJ/mol)

A) P-3m1, 101.4 Å³ per formula unit, relative energy 19.7 kJ/mol
   Er: 6 Te at 3.02 Å, 2 Cu at 3.32 Å, 6 Er at 4.20 Å
   Cu: 6 Te at 2.86 Å, 2 Er at 3.32 Å
   Te: 3 Cu at 2.86 Å, 3 Er at 3.02 Å
B) P3m1, 110.0 Å³ per formula unit, relative energy 0.0 kJ/mol
   Er: 6 Te at 2.99–3.09 Å, 3 Cu at 3.59 Å, 6 Er at 4.31 Å
   Cu: 4 Te at 2.60 Å, 3 Er at 3.59 Å
   Te: 1 Cu at 2.60 Å, 3 Er at 2.99 Å
   Te: 3 Cu at 2.60 Å, 3 Er at 3.09 Å


# ErCu3Te3 polymorphs (±7 meV/atom)

1) R-3, 162.5 Å³ per formula unit, relative energy 23 meV/atom; a = 7.368 Å, c = 20.736 Å
   Er (0.667, 0.333, 0.497): 6 Te at 3.01 Å, 6 Cu at 3.45–3.62 Å, 3 Er at 4.25 Å
   Cu (0.648, 0.012, 0.373): 4 Te at 2.59–2.71 Å, 3 Cu at 2.84–3.24 Å, 2 Er at 3.45–3.62 Å
   Te (0.686, 0.005, 0.580): 4 Cu at 2.59–2.71 Å, 2 Er at 3.01 Å

2) Pnnm, 164.7 Å³ per formula unit, relative energy 0 meV/atom; a = 6.847 Å, b = 7.599 Å, c = 12.665 Å
   Er (0.000, 0.500, 0.835): 6 Cu at 2.94–3.46 Å, 6 Te at 3.01–3.05 Å, 1 Er at 4.17 Å
   Cu (0.125, 0.869, 0.827): 4 Te at 2.57–2.70 Å, 1 Cu at 2.62 Å, 2 Er at 2.94–3.44 Å
   Cu (0.376, 0.369, 0.000): 4 Te at 2.62–2.65 Å, 1 Cu at 2.62 Å, 2 Er at 3.46 Å
   Te (0.764, 0.316, 0.337): 4 Cu at 2.57–2.70 Å, 2 Er at 3.01–3.05 Å
   Te (0.756, 0.306, 0.000): 4 Cu at 2.63–2.69 Å, 2 Er at 3.05 Å